Relaxed crystal structure (calculated, machine-learned potential, ±0.05 eV per atom)

### Sm2Ni2In
Space group P4/mbm (No. 127), 10 atoms in the conventional cell
Cell: a = 7.407 Å, c = 3.725 Å
Sm ×4 at 0.1760 0.6760 0.5000
In ×2 at 0.5000 0.5000 0.0000
Ni ×4 at 0.6208 0.1208 0.0000
Volume 102.2 Å³ per formula unit, formation energy -2.60 eV per formula unit
Same arrangement of atoms: Er2Pd2In, U2Pd2Sn, Er2Cu2Cd, Dy2Pd2Cd